Relaxed crystal structures (calculated, ±0.05 eV per atom)

### Li5Fe8B8O24
Space group P1 (No. 1), 45 atoms in the conventional cell
Cell: a = 5.140 Å, b = 8.958 Å, c = 11.118 Å, α = 66.95 °, β = 76.94 °, γ = 89.89 °
Li ×1 at 0.7025 0.7277 0.9195; neighbours 4 O at 1.92–2.05 Å
Li ×1 at 0.5207 0.5016 0.6509; neighbours 4 O at 1.89–2.08 Å
Li ×1 at 0.4665 0.4629 0.4073; neighbours 4 O at 1.85–2.06 Å
Li ×1 at 0.0195 0.9981 0.6613; neighbours 4 O at 1.85–2.02 Å
Li ×1 at 0.2365 0.2430 0.1631; neighbours 4 O at 1.90–2.07 Å
Fe ×1 at 0.9559 0.6571 0.3754; neighbours 5 O at 1.93–2.20 Å
Fe ×1 at 0.7430 0.0744 0.8811; neighbours 5 O at 1.98–2.22 Å
Fe ×1 at 0.5384 0.8433 0.6248; neighbours 5 O at 1.92–2.25 Å
Fe ×1 at 0.7532 0.4429 0.1371; neighbours 5 O at 1.90–2.20 Å
Fe ×1 at 0.2232 0.5579 0.8807; neighbours 5 O at 1.85–2.09 Å
Fe ×1 at 0.4890 0.1388 0.3814; neighbours 5 O at 1.89–2.07 Å
Fe ×1 at 0.0321 0.3502 0.6328; neighbours 5 O at 1.96–2.18 Å
Fe ×1 at 0.2575 0.9246 0.1266; neighbours 5 O at 1.92–2.00 Å
B ×1 at 0.9921 0.3185 0.3774; neighbours 3 O at 1.37–1.40 Å
B ×1 at 0.7345 0.4076 0.8722; neighbours 3 O at 1.36–1.40 Å
B ×1 at 0.5341 0.1872 0.6223; neighbours 3 O at 1.37–1.41 Å
B ×1 at 0.7654 0.1013 0.1318; neighbours 3 O at 1.36–1.40 Å
B ×1 at 0.4590 0.8053 0.3782; neighbours 3 O at 1.35–1.39 Å
B ×1 at 0.2298 0.8863 0.8806; neighbours 3 O at 1.36–1.41 Å
B ×1 at 0.0203 0.6850 0.6324; neighbours 3 O at 1.35–1.40 Å
B ×1 at 0.2644 0.6032 0.1250; neighbours 3 O at 1.35–1.41 Å
O ×1 at 0.9787 0.9031 0.8601; neighbours 1 B at 1.36 Å, 2 Li at 1.92–1.99 Å, 1 Fe at 2.01 Å
O ×1 at 0.8869 0.2987 0.8393; neighbours 1 B at 1.36 Å, 2 Fe at 1.98–2.11 Å
O ×1 at 0.8411 0.5133 0.9178; neighbours 1 B at 1.40 Å, 2 Fe at 1.92–2.20 Å, 1 Li at 2.05 Å
O ×1 at 0.9062 0.8211 0.6329; neighbours 1 B at 1.35 Å, 1 Li at 1.85 Å, 1 Fe at 1.92 Å
O ×1 at 0.9067 0.5780 0.5933; neighbours 1 B at 1.37 Å, 1 Li at 1.98 Å, 2 Fe at 2.05–2.19 Å
O ×1 at 0.7701 0.1578 0.6617; neighbours 1 B at 1.37 Å, 1 Li at 1.92 Å, 2 Fe at 2.07–2.22 Å
O ×1 at 0.7350 0.3261 0.3529; neighbours 1 B at 1.40 Å, 2 Fe at 1.98–2.19 Å, 1 Li at 1.99 Å
O ×1 at 0.4778 0.4183 0.8579; neighbours 1 B at 1.36 Å, 1 Fe at 1.85 Å, 1 Li at 2.08 Å
O ×1 at 0.3807 0.7699 0.8482; neighbours 1 B at 1.41 Å, 2 Fe at 1.93–2.25 Å, 1 Li at 1.97 Å
O ×1 at 0.5523 0.9180 0.4199; neighbours 1 B at 1.39 Å, 2 Fe at 1.90–2.09 Å
O ×1 at 0.5738 0.6640 0.3994; neighbours 1 B at 1.35 Å, 1 Li at 1.85 Å, 1 Fe at 1.93 Å
O ×1 at 0.3521 0.9787 0.9288; neighbours 1 B at 1.37 Å, 2 Fe at 2.00–2.05 Å
O ×1 at 0.6329 0.0077 0.0881; neighbours 1 B at 1.37 Å, 2 Fe at 1.96–2.08 Å
O ×1 at 0.4169 0.3274 0.6111; neighbours 1 B at 1.37 Å, 2 Li at 1.89–2.06 Å, 1 Fe at 1.96 Å
O ×1 at 0.4141 0.0744 0.5868; neighbours 1 B at 1.41 Å, 1 Li at 2.02 Å, 2 Fe at 2.07 Å
O ×1 at 0.6181 0.2095 0.1772; neighbours 1 B at 1.40 Å, 1 Li at 2.02 Å, 2 Fe at 2.05 Å
O ×1 at 0.5302 0.6164 0.1180; neighbours 1 B at 1.35 Å, 1 Fe at 1.90 Å, 1 Li at 2.01 Å
O ×1 at 0.2580 0.6506 0.6754; neighbours 1 B at 1.40 Å, 1 Li at 1.95 Å, 2 Fe at 2.06 Å
O ×1 at 0.2413 0.8369 0.3227; neighbours 1 B at 1.37 Å, 2 Fe at 1.99 Å
O ×1 at 0.0871 0.4306 0.4160; neighbours 1 B at 1.37 Å, 1 Li at 1.95 Å, 2 Fe at 2.05–2.18 Å
O ×1 at 0.1472 0.2029 0.3564; neighbours 1 B at 1.37 Å, 1 Fe at 1.89 Å, 1 Li at 1.98 Å
O ×1 at 0.1602 0.4854 0.0885; neighbours 1 B at 1.41 Å, 2 Fe at 2.04–2.09 Å, 1 Li at 2.07 Å
O ×1 at 0.0979 0.7075 0.1603; neighbours 1 B at 1.38 Å, 2 Fe at 1.97–2.20 Å
O ×1 at 0.0297 0.0934 0.1312; neighbours 1 B at 1.36 Å, 1 Li at 1.90 Å, 1 Fe at 1.92 Å
Volume 456.7 Å³ per formula unit, formation energy -99.06 eV per formula unit

---

### Gd2C
Space group R-3m (No. 166), 9 atoms in the conventional cell
Cell: a = 3.618 Å, c = 18.472 Å
Gd ×6 at 0.0000 0.0000 0.2405; neighbours 3 C at 2.49 Å, 12 Gd at 3.44–4.02 Å
C ×3 at 0.3333 0.6667 0.1667; neighbours 6 Gd at 2.49 Å
Volume 69.8 Å³ per formula unit, formation energy -0.97 eV per formula unit
Same arrangement of atoms: Er2C, Tm2C

---

### MgNi4O8
Space group P1 (No. 1), 13 atoms in the conventional cell
Cell: a = 2.868 Å, b = 6.730 Å, c = 6.883 Å, α = 81.55 °, β = 78.42 °, γ = 78.63 °
Mg ×1 at 0.6320 0.8787 0.8569; neighbours 5 O at 2.02–2.16 Å
Ni ×1 at 0.6440 0.1935 0.5379; neighbours 6 O at 1.84–2.01 Å
Ni ×1 at 0.1431 0.5140 0.1948; neighbours 6 O at 1.82–1.90 Å
Ni ×1 at 0.8501 0.4886 0.8293; neighbours 6 O at 1.84–2.12 Å
Ni ×1 at 0.3493 0.8315 0.4710; neighbours 6 O at 1.84–1.92 Å
O ×1 at 0.8445 0.6991 0.6086; neighbours 3 Ni at 1.87–1.92 Å, 1 Mg at 2.16 Å
O ×1 at 0.4705 0.3260 0.7638; neighbours 3 Ni at 1.84–1.90 Å
O ×1 at 0.5316 0.6806 0.2577; neighbours 3 Ni at 1.84–1.89 Å
O ×1 at 0.1208 0.3483 0.4294; neighbours 3 Ni at 1.82–1.87 Å
O ×1 at 0.1636 0.0150 0.6721; neighbours 3 Ni at 1.92–2.01 Å, 2 Mg at 2.03–2.05 Å
O ×1 at 0.7592 0.3656 0.0975; neighbours 3 Ni at 1.89 Å
O ×1 at 0.8298 0.9925 0.3537; neighbours 3 Ni at 1.90–1.92 Å
O ×1 at 0.1842 0.6688 0.9403; neighbours 3 Ni at 1.90–2.12 Å, 2 Mg at 2.02–2.04 Å
Volume 126.8 Å³ per formula unit, formation energy -14.63 eV per formula unit

---

### BeRu2Ge
Space group Fm-3m (No. 225), 16 atoms in the conventional cell
Cell: a = 5.784 Å
Be ×4 at 0.5000 0.5000 0.5000; neighbours 8 Ru at 2.50 Å
Ge ×4 at 0.0000 0.0000 0.0000; neighbours 8 Ru at 2.50 Å
Ru ×8 at 0.2500 0.2500 0.2500; neighbours 4 Ge at 2.50 Å, 4 Be at 2.50 Å, 6 Ru at 2.89 Å
Volume 48.4 Å³ per formula unit, formation energy -1.10 eV per formula unit
Same arrangement of atoms: LiLu2Al, Dy2AgIn, Ac2CuGa, LiGd2Tl

---

### La6Sm2Cr3V5O20
Space group P1 (No. 1), 144 atoms in the conventional cell
Cell: a = 10.820 Å, b = 10.881 Å, c = 17.263 Å, α = 71.85 °, β = 71.74 °, γ = 89.99 °
La: neighbours 10 O at 2.36–3.41 Å
Sm: neighbours 9 O at 2.31–3.13 Å
V: neighbours 4 to 6 O at 1.92–2.10 Å
Cr: neighbours 6 O at 1.94–1.98 Å
O: neighbours 0 to 2 V at 1.92–2.10 Å, 0 to 4 La at 2.36–3.41 Å, 0 to 2 Cr at 1.94–1.98 Å, 0 to 3 Sm at 2.31–3.13 Å
Volume 455.8 Å³ per formula unit, formation energy -103.99 eV per formula unit

---

### CaFe8O12
Space group P1 (No. 1), 21 atoms in the conventional cell
Cell: a = 5.170 Å, b = 5.457 Å, c = 8.843 Å, α = 81.37 °, β = 81.72 °, γ = 77.23 °
Ca ×1 at 0.5595 0.4037 0.7085; neighbours 6 O at 2.28–2.51 Å
Fe ×1 at 0.2687 0.4508 0.1017; neighbours 5 O at 1.93–2.02 Å
Fe ×1 at 0.2312 0.9973 0.3960; neighbours 6 O at 2.02–2.21 Å
Fe ×1 at 0.1344 0.4571 0.4984; neighbours 6 O at 1.98–2.16 Å
Fe ×1 at 0.3334 0.9447 0.9937; neighbours 5 O at 1.91–2.20 Å
Fe ×1 at 0.8598 0.6643 0.8958; neighbours 5 O at 1.94–2.30 Å
Fe ×1 at 0.7431 0.9342 0.5624; neighbours 4 O at 1.82–1.95 Å
Fe ×1 at 0.7215 0.6207 0.2852; neighbours 6 O at 1.88–2.28 Å
Fe ×1 at 0.7732 0.1168 0.0746; neighbours 5 O at 1.89–2.15 Å
O ×1 at 0.4544 0.6283 0.9139; neighbours 3 Fe at 1.91–2.13 Å, 1 Ca at 2.28 Å
O ×1 at 0.9283 0.1791 0.5704; neighbours 3 Fe at 1.82–2.21 Å, 1 Ca at 2.32 Å
O ×1 at 0.0837 0.3552 0.3004; neighbours 4 Fe at 1.93–2.11 Å
O ×1 at 0.4640 0.9295 0.1947; neighbours 4 Fe at 1.97–2.15 Å
O ×1 at 0.6057 0.3927 0.1835; neighbours 3 Fe at 1.88–1.93 Å
O ×1 at 0.9405 0.8119 0.3810; neighbours 4 Fe at 1.90–2.16 Å
O ×1 at 0.9155 0.6235 0.6791; neighbours 3 Fe at 1.94–2.03 Å, 1 Ca at 2.37 Å
O ×1 at 0.6460 0.0589 0.8882; neighbours 3 Fe at 1.93–2.19 Å, 1 Ca at 2.28 Å
O ×1 at 0.9906 0.7643 0.0784; neighbours 5 Fe at 1.98–2.28 Å
O ×1 at 0.4159 0.1471 0.5357; neighbours 3 Fe at 1.85–2.02 Å, 1 Ca at 2.51 Å
O ×1 at 0.0889 0.2693 0.9830; neighbours 4 Fe at 1.93–2.30 Å
O ×1 at 0.4417 0.6506 0.4719; neighbours 3 Fe at 2.03–2.06 Å, 1 Ca at 2.39 Å
Volume 239.0 Å³ per formula unit, formation energy -34.73 eV per formula unit

---

### Ti45Se16
Space group C2/m (No. 12), 122 atoms in the conventional cell
Cell: a = 35.364 Å, b = 3.441 Å, c = 16.469 Å, β = 91.52 °
Ti ×2 at 0.0000 0.0000 0.0000; neighbours 2 Se at 2.63 Å, 4 Ti at 2.88 Å
Ti ×4 at 0.0286 0.5000 0.8677; neighbours 4 Se at 2.63 Å
Ti ×4 at 0.4401 0.0000 0.9398; neighbours 2 Se at 2.57 Å, 6 Ti at 2.70–2.88 Å
Ti ×4 at 0.4134 0.5000 0.0509; neighbours 2 Se at 2.65–2.67 Å, 2 Ti at 2.70 Å
Ti ×4 at 0.3962 0.5000 0.8346; neighbours 4 Se at 2.54–2.71 Å, 2 Ti at 2.87 Å
Ti ×4 at 0.3562 0.0000 0.9689; neighbours 4 Se at 2.63 Å
Ti ×4 at 0.3776 0.0000 0.1688; neighbours 5 Se at 2.52–2.59 Å
Ti ×4 at 0.2720 0.0000 0.8423; neighbours 4 Se at 2.59 Å, 2 Ti at 2.88 Å
Ti ×4 at 0.2900 0.0000 0.1157; neighbours 3 Se at 2.55–2.62 Å, 6 Ti at 2.77–2.90 Å
Ti ×4 at 0.2798 0.5000 0.9848; neighbours 2 Se at 2.61–2.67 Å, 4 Ti at 2.77 Å
Ti ×4 at 0.4474 0.0000 0.7463; neighbours 3 Se at 2.56–2.59 Å, 5 Ti at 2.82–2.90 Å
Ti ×4 at 0.0674 0.5000 0.6675; neighbours 4 Se at 2.55–2.92 Å, 4 Ti at 2.83 Å
Ti ×4 at 0.4793 0.0000 0.5899; neighbours 1 Se at 2.72 Å, 9 Ti at 2.73–3.03 Å
Ti ×4 at 0.0071 0.0000 0.7061; neighbours 2 Se at 2.61–2.68 Å, 7 Ti at 2.73–2.88 Å
Ti ×4 at 0.4113 0.5000 0.6255; neighbours 4 Se at 2.65 Å, 6 Ti at 2.90–3.11 Å
Ti ×4 at 0.4626 0.5000 0.4545; neighbours 2 Se at 2.61 Å, 7 Ti at 2.79–2.88 Å
Ti ×4 at 0.3199 0.5000 0.7053; neighbours 4 Se at 2.61–2.87 Å, 5 Ti at 2.85–3.32 Å
Ti ×4 at 0.3424 0.0000 0.5681; neighbours 2 Se at 2.69–2.72 Å, 10 Ti at 2.84–3.12 Å
Ti ×4 at 0.3001 0.0000 0.3993; neighbours 2 Se at 2.57–2.71 Å, 10 Ti at 2.70–3.25 Å
Ti ×4 at 0.2824 0.5000 0.5184; neighbours 14 Ti at 2.70–3.44 Å
Ti ×4 at 0.3664 0.5000 0.4343; neighbours 4 Se at 2.60–2.61 Å, 5 Ti at 2.94–3.31 Å
Ti ×4 at 0.2371 0.5000 0.3615; neighbours 2 Se at 2.55 Å, 8 Ti at 2.72–3.07 Å
Ti ×4 at 0.3141 0.5000 0.2490; neighbours 5 Se at 2.61–2.89 Å, 4 Ti at 2.90–3.06 Å
Se ×4 at 0.2589 0.0000 0.2581; neighbours 9 Ti at 2.55–2.87 Å
Se ×4 at 0.3607 0.0000 0.3163; neighbours 7 Ti at 2.52–2.61 Å
Se ×4 at 0.4126 0.0000 0.5036; neighbours 9 Ti at 2.61–2.92 Å
Se ×4 at 0.3751 0.0000 0.7174; neighbours 8 Ti at 2.59–2.69 Å
Se ×4 at 0.3261 0.5000 0.8638; neighbours 7 Ti at 2.54–2.64 Å
Se ×4 at 0.3406 0.5000 0.0845; neighbours 9 Ti at 2.55–2.89 Å
Se ×4 at 0.4728 0.5000 0.8495; neighbours 9 Ti at 2.56–2.71 Å
Se ×4 at 0.0708 0.0000 0.7898; neighbours 8 Ti at 2.59–2.67 Å
Volume 1001.5 Å³ per formula unit, formation energy -45.87 eV per formula unit

---

### Yb3V
Space group Fm-3m (No. 225), 16 atoms in the conventional cell
Cell: a = 7.720 Å
Yb ×8 at 0.7500 0.7500 0.2500; neighbours 4 V at 3.34 Å, 10 Yb at 3.34–3.86 Å
Yb ×4 at 0.0000 0.5000 0.0000; neighbours 8 Yb at 3.34 Å, 6 V at 3.86 Å
V ×4 at 0.0000 0.5000 0.5000; neighbours 14 Yb at 3.34–3.86 Å
Volume 115.0 Å³ per formula unit, formation energy 1.88 eV per formula unit
Same arrangement of atoms: Ba3Mn, Yb3Os, NaTb3, Sr3U


Relaxed crystal structures (±1.2 kcal/mol per atom)

### K
Space group Fm-3m (No. 225), 4 atoms in the conventional cell
Cell: a = 6.531 Å
K ×4 at 0.0000 0.0000 0.0000; neighbours 12 K at 4.62 Å
Volume 69.6 Å³ per formula unit, formation energy 0 kcal/mol

### AsNS2F6
Space group C2/m (No. 12), 20 atoms in the conventional cell
Cell: a = 9.475 Å, b = 6.379 Å, c = 5.160 Å, β = 90.88 °
As ×2 at 0.5000 0.5000 0.0000; neighbours 6 F at 1.72 Å
S ×4 at 0.6422 0.0000 0.6285; neighbours 1 N at 1.49 Å
N ×2 at 0.5000 0.0000 0.5000; neighbours 2 S at 1.49 Å
F ×8 at 0.3938 0.3088 0.8620; neighbours 1 As at 1.73 Å
F ×4 at 0.1041 0.0000 0.7299; neighbours 1 As at 1.72 Å
Volume 155.9 Å³ per formula unit, formation energy −346 kcal/mol

### Ca4AuCd3
Space group P4/mmm (No. 123), 8 atoms in the conventional cell
Cell: a = 3.729 Å, c = 15.201 Å
Ca ×2 at 0.5000 0.5000 0.1130; neighbours 4 Au at 3.15 Å, 4 Cd at 3.30 Å, 6 Ca at 3.43–3.93 Å
Ca ×2 at 0.5000 0.5000 0.3714; neighbours 8 Cd at 3.27 Å, 6 Ca at 3.73–3.93 Å
Cd ×2 at 0.0000 0.0000 0.2439; neighbours 8 Ca at 3.27–3.30 Å
Cd ×1 at 0.0000 0.0000 0.5000; neighbours 8 Ca at 3.28 Å
Au ×1 at 0.0000 0.0000 0.0000; neighbours 8 Ca at 3.15 Å
Volume 211.4 Å³ per formula unit, formation energy −70 kcal/mol